Crystal structure (computed, ±0.7 kcal/mol per atom)

InNbS2
Space group P-6m2 (No. 187), 4 atoms in the conventional cell
Cell: a = 3.282 Å, c = 8.608 Å
Nb ×1; neighbours 6 S at 2.46 Å
In ×1; neighbours 2 S at 2.74 Å
S ×2; neighbours 3 Nb at 2.46 Å, 1 In at 2.74 Å
Volume 80.3 Å³ per formula unit, formation energy -94 kcal/mol


Polymorphs of Ca10InNb5O24 (±6 kcal/mol)

1) P1, 504.7 Å³ per formula unit, relative energy 0.0 kcal/mol
   Ca: 6 to 8 O at 2.25–3.11 Å
   Nb: 6 O at 1.87–2.29 Å
   In: 6 O at 2.14–2.17 Å
   O: 1 to 2 Nb at 1.87–2.29 Å, 0 to 1 In at 2.14–2.17 Å, 2 to 4 Ca at 2.25–3.11 Å

2) P1, 503.9 Å³ per formula unit, relative energy 0.8 kcal/mol
   Ca: 6 to 8 O at 2.24–3.13 Å
   Nb: 6 O at 1.88–2.25 Å
   In: 6 O at 2.15–2.17 Å
   O: 1 to 2 Nb at 1.88–2.25 Å, 0 to 1 In at 2.15–2.17 Å, 2 to 4 Ca at 2.24–3.13 Å


Crystal structure (±0.03 eV per atom)

MgIn2Nb2O8
Space group P2 (No. 3), 13 atoms in the conventional cell
Cell: a = 5.195 Å, b = 6.246 Å, c = 5.249 Å, β = 91.98 °
Mg ×1; neighbours 6 O at 2.03–2.29 Å
Nb ×1; neighbours 6 O at 1.91–2.06 Å
Nb ×1; neighbours 6 O at 1.84–2.63 Å
In ×1; neighbours 6 O at 2.32–2.75 Å
In ×1; neighbours 6 O at 2.15–2.24 Å
O ×2; neighbours 1 Nb at 1.84 Å, 2 In at 2.24–2.53 Å
O ×2; neighbours 1 Nb at 1.91 Å, 2 In at 2.21–2.32 Å, 1 Mg at 2.29 Å
O ×2; neighbours 1 Mg at 2.03 Å, 2 Nb at 2.03–2.63 Å, 1 In at 2.15 Å
O ×2; neighbours 2 Nb at 1.93–2.06 Å, 1 Mg at 2.13 Å, 1 In at 2.75 Å
Volume 170.2 Å³ per formula unit, formation energy -29.59 eV per formula unit